## Crystal structures (computed, from a machine-learned potential, ±0.05 eV/atom)

### Ti3Ni
Space group Pm-3m (No. 221), 4 atoms in the conventional cell
Cell: a = 3.949 Å
Ti ×3 at 0.5000 0.0000 0.0000
Ni ×1 at 0.5000 0.5000 0.5000
Volume 61.6 Å³ per formula unit, formation energy -0.047 eV/atom
Same arrangement of atoms: Pr3Sn, Pm3Al, LuTh3, Ti3C

---

### Tm2PtGe6
Space group Cm (No. 8), 18 atoms in the conventional cell
Cell: a = 21.501 Å, b = 3.959 Å, c = 4.083 Å, β = 90.53 °
Tm ×2 at 0.7783 0.0000 0.5125
Tm ×2 at 0.6154 0.5000 0.5086
Ge ×2 at 0.9932 0.5000 0.5065
Ge ×2 at 0.8785 0.5000 0.4652
Ge ×2 at 0.9911 0.0000 0.9394
Ge ×2 at 0.8774 0.0000 0.0222
Ge ×2 at 0.6703 0.0000 0.0068
Ge ×2 at 0.7424 0.5000 0.0111
Pt ×2 at 0.5589 0.0000 0.0277
Volume 173.8 Å³ per formula unit, formation energy -0.557 eV/atom

---

### YPt2Cd
Space group Fm-3m (No. 225), 16 atoms in the conventional cell
Cell: a = 6.679 Å
Y ×4 at 0.0000 0.0000 0.5000
Cd ×4 at 0.5000 0.0000 0.5000
Pt ×8 at 0.7500 0.2500 0.2500
Volume 74.5 Å³ per formula unit, formation energy -0.807 eV/atom
Same arrangement of atoms: GdPt2Cd, LiLuPt2, MgCeAg2, YbRh2Ga

---

### Li2NbV3O8
Space group P6_3 (No. 173), 28 atoms in the conventional cell
Cell: a = 5.871 Å, c = 9.586 Å
Li ×2 at 0.6667 0.3333 0.4004
Li ×2 at 0.0000 0.0000 0.4909
Nb ×2 at 0.6667 0.3333 0.9934
V ×6 at 0.8331 0.6557 0.7162
O ×6 at 0.8390 0.6646 0.0925
O ×6 at 0.5122 0.4752 0.8443
O ×2 at 0.6667 0.3333 0.6049
O ×2 at 0.0000 0.0000 0.8054
Volume 143.1 Å³ per formula unit, formation energy -2.629 eV/atom

* * *

## Crystal structures (±0.03 eV/atom)

### CeSiNO2
Space group P6_3/mcm (No. 193), 30 atoms in the conventional cell
Cell: a = 7.018 Å, c = 9.629 Å
Ce ×2; neighbours 6 O at 2.76 Å, 6 N at 2.89 Å, 6 Si at 2.98 Å
Ce ×4; neighbours 6 O at 2.44 Å
Si ×6; neighbours 2 O at 1.65 Å, 2 N at 1.68 Å, 2 Ce at 2.98 Å
N ×6; neighbours 2 Si at 1.68 Å, 2 Ce at 2.89 Å
O ×12; neighbours 1 Si at 1.65 Å, 3 Ce at 2.44–2.76 Å
Volume 68.5 Å³ per formula unit, formation energy -2.644 eV/atom

---

### RhTe6Cl3
Space group R-3c (No. 167), 60 atoms in the conventional cell
Cell: a = 14.204 Å, c = 9.609 Å
Te ×36; neighbours 1 Rh at 2.66 Å, 1 Cl at 2.79 Å
Rh ×6; neighbours 6 Te at 2.66 Å
Cl ×18; neighbours 2 Te at 2.79 Å
Volume 279.8 Å³ per formula unit, formation energy -0.429 eV/atom
Same arrangement of atoms: RhTe6I3, IrTe6Br3, IrTe6I3, IrTe6Cl3